CaGa2O4 polymorphs (calculated, from a machine-learned potential, ±1.1 kcal/mol)

1) Pna2_1, 90.5 Å³ per formula unit, relative energy 0.0 kcal/mol; a = 10.305 Å, b = 7.704 Å, c = 9.115 Å
   Ca: 7 to 8 O at 2.25–3.13 Å
   Ga: 4 O at 1.82–1.87 Å
   O: 2 Ga at 1.82–1.87 Å, 1 to 2 Ca at 2.25–3.13 Å
2) Pnma, 71.0 Å³ per formula unit, relative energy 1.1 kcal/mol; a = 9.080 Å, b = 2.973 Å, c = 10.529 Å
   Ca: 8 O at 2.34–2.53 Å
   Ga: 6 O at 1.94–2.03 Å
   O: 3 Ga at 1.94–2.03 Å, 2 Ca at 2.34–2.53 Å
3) P2_1/c, 91.9 Å³ per formula unit, relative energy 0.6 kcal/mol; a = 7.948 Å, b = 8.793 Å, c = 10.562 Å, β = 94.9 °
   Ca: 7 O at 2.27–3.11 Å
   Ga: 4 O at 1.82–1.86 Å
   O: 2 Ga at 1.82–1.86 Å, 1 to 2 Ca at 2.27–3.11 Å


Numbers of Cl neighbours of Ga, 129 sites with Cl alone

| neighbours | share |
| --- | --- |
| 4 | 78% |
| 6 | 22% |